Crystal structure (calculated, ±0.03 eV/atom)

CsSbPO4F3
Space group P2_1/m (No. 11), 20 atoms in the conventional cell
Cell: a = 6.411 Å, b = 5.498 Å, c = 9.309 Å, β = 100.56 °
Cs ×2 at 0.7045 0.7500 0.3369
Sb ×2 at 0.8063 0.7500 0.7834
P ×2 at 0.1489 0.7500 0.0576
O ×4 at 0.2933 0.9758 0.1093
O ×2 at 0.1037 0.7500 0.8853
O ×2 at 0.9478 0.7500 0.1109
F ×2 at 0.5242 0.7500 0.6752
F ×4 at 0.8706 0.9776 0.6449
Volume 161.3 Å³ per formula unit, formation energy -2.420 eV/atom

---

Crystal structure (±0.03 eV per atom)

### CsRe3O6F10
Space group P-1 (No. 2), 40 atoms in the conventional cell
Cell: a = 6.969 Å, b = 9.730 Å, c = 10.263 Å, α = 113.97 °, β = 91.31 °, γ = 92.59 °
Cs ×2 at 0.6903 0.7040 0.1189; neighbours 11 F at 3.01–3.70 Å, 2 O at 3.49–3.53 Å
Re ×2 at 0.2278 0.6262 0.3680; neighbours 2 O at 1.67–1.69 Å, 4 F at 1.86–2.20 Å
Re ×2 at 0.2598 0.0197 0.3303; neighbours 2 O at 1.68 Å, 4 F at 1.85–2.07 Å
Re ×2 at 0.2357 0.7788 0.8848; neighbours 2 O at 1.68–1.69 Å, 4 F at 1.86–2.15 Å
O ×2 at 0.1581 0.4781 0.4026; neighbours 1 Re at 1.67 Å
O ×2 at 0.1236 0.7703 0.4965; neighbours 1 Re at 1.69 Å
O ×2 at 0.2797 0.0828 0.5088; neighbours 1 Re at 1.68 Å, 1 Cs at 3.53 Å
O ×2 at 0.1961 0.1725 0.3070; neighbours 1 Re at 1.68 Å
O ×2 at 0.2331 0.6641 0.7109; neighbours 1 Re at 1.68 Å
O ×2 at 0.1823 0.9459 0.8828; neighbours 1 Re at 1.69 Å, 1 Cs at 3.49 Å
F ×2 at 0.0369 0.6023 0.2285; neighbours 1 Re at 1.87 Å, 1 Cs at 3.01 Å
F ×2 at 0.3734 0.5252 0.2026; neighbours 1 Re at 1.92 Å, 2 Cs at 3.10–3.15 Å
F ×2 at 0.4698 0.6671 0.4597; neighbours 1 Re at 1.86 Å
F ×2 at 0.3336 0.8079 0.3078; neighbours 2 Re at 2.07–2.20 Å, 1 Cs at 3.13 Å
F ×2 at 0.0162 0.9258 0.3058; neighbours 1 Re at 1.85 Å, 1 Cs at 3.08 Å
F ×2 at 0.5195 0.0323 0.2987; neighbours 1 Re at 1.85 Å, 1 Cs at 3.27 Å
F ×2 at 0.2506 0.9018 0.1129; neighbours 2 Re at 2.05–2.15 Å, 1 Cs at 3.70 Å
F ×2 at 0.2968 0.6306 0.9566; neighbours 1 Re at 1.93 Å, 2 Cs at 3.03–3.07 Å
F ×2 at 0.9862 0.7319 0.9211; neighbours 1 Re at 1.86 Å, 1 Cs at 3.01 Å
F ×2 at 0.4998 0.8256 0.9138; neighbours 1 Re at 1.86 Å, 1 Cs at 3.10 Å
Volume 317.3 Å³ per formula unit, formation energy -42.39 eV per formula unit